# Median bond lengths in relaxed crystals (calculated, machine-learned potential)

bond,neighbours,"average length, median (Å)","average length, middle 80% (Å)",crystals,example
Sc–Br,5,2.83,2.80–2.91,5,NiSc7Br12
Sc–Br,6,2.63,2.62–2.72,37,Na3ScBr6